Relaxed crystal structures (calculated, machine-learned potential, ±1.2 kcal/mol per atom)

### Na4BeAlSi4ClO12
Space group I-4 (No. 82), 46 atoms in the conventional cell
Cell: a = 8.592 Å, c = 8.836 Å
Na ×8 at 0.3024 0.3460 0.6819; neighbours 4 O at 2.28–2.58 Å, 1 Cl at 2.69 Å
Be ×2 at 0.0000 0.5000 0.7500; neighbours 4 O at 1.62 Å
Al ×2 at 0.5000 0.0000 0.7500; neighbours 4 O at 1.75 Å
Si ×8 at 0.7535 0.5138 0.9958; neighbours 4 O at 1.58–1.64 Å
Cl ×2 at 0.0000 0.0000 0.0000; neighbours 4 Na at 2.69 Å
O ×8 at 0.5396 0.8473 0.1490; neighbours 1 Si at 1.58 Å, 1 Be at 1.62 Å, 2 Na at 2.28–2.58 Å
O ×8 at 0.6328 0.6504 0.9402; neighbours 2 Si at 1.64 Å, 1 Na at 2.35 Å
O ×8 at 0.0785 0.6475 0.3627; neighbours 1 Si at 1.61 Å, 1 Al at 1.75 Å, 1 Na at 2.37 Å
Volume 326.1 Å³ per formula unit, formation energy -1580 kcal/mol

### Be4CrAl
Space group F-43m (No. 216), 24 atoms in the conventional cell
Cell: a = 6.174 Å
Be ×16 at 0.8767 0.1233 0.3767; neighbours 6 Be at 2.15–2.21 Å, 3 Cr at 2.56 Å, 3 Al at 2.56 Å
Al ×4 at 0.0000 0.0000 0.0000; neighbours 12 Be at 2.56 Å, 4 Cr at 2.67 Å
Cr ×4 at 0.7500 0.2500 0.7500; neighbours 12 Be at 2.56 Å, 4 Al at 2.67 Å
Volume 58.8 Å³ per formula unit, formation energy -10 kcal/mol
Same arrangement of atoms: DyErMn4, CePt4In, GdNi4In, Be4TiNb

### Be4CrAl
Space group P-3m1 (No. 164), 12 atoms in the conventional cell
Cell: a = 4.334 Å, c = 7.035 Å
Be ×1 at 0.0000 0.0000 0.5000; neighbours 6 Be at 2.21 Å, 6 Al at 2.56 Å
Be ×1 at 0.0000 0.0000 0.0000; neighbours 6 Be at 2.12 Å, 6 Cr at 2.53 Å
Be ×6 at 0.8319 0.1681 0.2417; neighbours 6 Be at 2.12–2.21 Å, 3 Cr at 2.42–2.54 Å, 3 Al at 2.51–2.67 Å
Al ×2 at 0.3333 0.6667 0.4229; neighbours 12 Be at 2.51–2.67 Å, 1 Cr at 2.60 Å, 3 Al at 2.73 Å
Cr ×2 at 0.6667 0.3333 0.9463; neighbours 12 Be at 2.42–2.54 Å, 1 Al at 2.60 Å, 3 Cr at 2.61 Å
Volume 57.2 Å³ per formula unit, formation energy -14 kcal/mol
Same arrangement of atoms: TiNbFe4, Be4TaMo, NbCo4Al, ZrTiFe4

### Be4CuAl
Space group F-43m (No. 216), 24 atoms in the conventional cell
Cell: a = 6.121 Å
Be ×16 at 0.1249 0.6249 0.3751; neighbours 6 Be at 2.16 Å, 3 Cu at 2.54 Å, 3 Al at 2.54 Å
Al ×4 at 0.5000 0.5000 0.5000; neighbours 12 Be at 2.54 Å, 4 Cu at 2.65 Å
Cu ×4 at 0.2500 0.2500 0.2500; neighbours 12 Be at 2.54 Å, 4 Al at 2.65 Å
Volume 57.3 Å³ per formula unit, formation energy -9 kcal/mol
Same arrangement of atoms: PrSmFe4, TmNi4Au, ZrNi4Sn, DyNi4Cd

### Be4FeAl
Space group F-43m (No. 216), 24 atoms in the conventional cell
Cell: a = 5.999 Å
Be ×16 at 0.8732 0.8732 0.1268; neighbours 6 Be at 2.09–2.15 Å, 3 Fe at 2.48 Å, 3 Al at 2.49 Å
Al ×4 at 0.7500 0.7500 0.7500; neighbours 12 Be at 2.49 Å, 4 Fe at 2.60 Å
Fe ×4 at 0.5000 0.0000 0.0000; neighbours 12 Be at 2.48 Å, 4 Al at 2.60 Å
Volume 54.0 Å³ per formula unit, formation energy -29 kcal/mol
Same arrangement of atoms: GdPt4In, HoCu4Au, ScNi4Sn, EuPt4In

### Be5Fe2Al4
Space group C2/m (No. 12), 22 atoms in the conventional cell
Cell: a = 7.531 Å, b = 4.387 Å, c = 7.798 Å, β = 104.56 °
Be ×4 at 0.2500 0.7500 0.5000; neighbours 4 Be at 2.18 Å, 2 Fe at 2.26 Å, 6 Al at 2.63–2.65 Å
Be ×4 at 0.7500 0.7500 0.0000; neighbours 2 Be at 2.19 Å, 2 Fe at 2.23 Å, 4 Al at 2.47–2.69 Å
Be ×2 at 0.0000 0.0000 0.5000; neighbours 4 Be at 2.18 Å, 2 Fe at 2.24 Å, 6 Al at 2.60–2.65 Å
Al ×4 at 0.0525 0.5000 0.6975; neighbours 3 Fe at 2.55 Å, 8 Be at 2.63–2.69 Å, 4 Al at 2.64–2.98 Å
Al ×4 at 0.5824 0.5000 0.1957; neighbours 5 Be at 2.47–2.63 Å, 3 Fe at 2.50–2.59 Å, 4 Al at 2.64–2.99 Å
Fe ×4 at 0.2705 0.5000 0.2527; neighbours 5 Be at 2.23–2.26 Å, 6 Al at 2.50–2.59 Å
Volume 124.7 Å³ per formula unit, formation energy -29 kcal/mol

### BeAlH5
Space group P2_1 (No. 4), 14 atoms in the conventional cell
Cell: a = 4.601 Å, b = 4.242 Å, c = 6.168 Å, β = 93.49 °
Be ×2 at 0.9981 0.2267 0.3797; neighbours 4 H at 1.42 Å
Al ×2 at 0.2449 0.9932 0.0011; neighbours 6 H at 1.68–1.71 Å
H ×2 at 0.1235 0.4539 0.5258; neighbours 2 Be at 1.42 Å
H ×2 at 0.7474 0.3408 0.2547; neighbours 1 Be at 1.43 Å, 1 Al at 1.71 Å
H ×2 at 0.2418 0.1491 0.2560; neighbours 1 Be at 1.43 Å, 1 Al at 1.71 Å
H ×2 at 0.0612 0.6803 0.0897; neighbours 2 Al at 1.68 Å
H ×2 at 0.5576 0.8041 0.0816; neighbours 2 Al at 1.69 Å
Volume 60.1 Å³ per formula unit, formation energy -12 kcal/mol

### BeAlHSiO5
Space group P2_1/c (No. 14), 36 atoms in the conventional cell
Cell: a = 4.613 Å, b = 14.273 Å, c = 4.762 Å, β = 100.26 °
Be ×4 at 0.0431 0.3010 0.3264; neighbours 4 O at 1.60–1.66 Å
Al ×4 at 0.5428 0.4449 0.2515; neighbours 6 O at 1.85–1.97 Å
Si ×4 at 0.9638 0.1003 0.3229; neighbours 4 O at 1.62–1.64 Å
H ×4 at 0.5124 0.2951 0.4772; neighbours 1 O at 0.96 Å
O ×4 at 0.1515 0.8772 0.3788; neighbours 1 Be at 1.62 Å, 1 Si at 1.63 Å, 1 Al at 1.90 Å
O ×4 at 0.2894 0.0532 0.3990; neighbours 1 Si at 1.63 Å, 2 Al at 1.87–1.92 Å
O ×4 at 0.0268 0.7001 0.3436; neighbours 1 Si at 1.64 Å, 2 Be at 1.66 Å
O ×4 at 0.2630 0.5321 0.3815; neighbours 1 Si at 1.62 Å, 2 Al at 1.85–1.97 Å
O ×4 at 0.3794 0.3317 0.3411; neighbours 1 H at 0.96 Å, 1 Be at 1.60 Å, 1 Al at 1.86 Å
Volume 77.1 Å³ per formula unit, formation energy -612 kcal/mol

* * *

Crystal structures of LiBeB (±0.5 kcal/mol)

1) P3m1, 29.1 Å³ per formula unit, energy above the lowest 6.7 kcal/mol
   Li: 0 to 8 Be at 2.25–2.77 Å, 0 to 4 Li at 2.49 Å, 0 to 6 B at 2.14–2.64 Å
   Be: 3 B at 1.90–1.93 Å, 3 Be at 1.96–1.98 Å, 4 Li at 2.25–2.77 Å
   B: 0 to 3 B at 1.89 Å, 0 to 7 Li at 2.14–2.64 Å, 0 to 6 Be at 1.90–1.93 Å

2) Imm2, 22.4 Å³ per formula unit, energy above the lowest 19.8 kcal/mol
   Li: 1 to 4 Li at 2.05–2.07 Å, 6 to 7 B at 2.07–2.60 Å, 4 to 6 Be at 2.14–2.54 Å
   Be: 3 to 4 B at 2.00–2.20 Å, 4 to 6 Li at 2.14–2.54 Å, 3 Be at 2.31 Å
   B: 0 to 6 Be at 2.00–2.20 Å, 6 to 7 Li at 2.07–2.60 Å, 0 to 2 B at 1.98 Å

3) P2_1/m, 30.7 Å³ per formula unit, energy above the lowest 0.0 kcal/mol
   Li: 3 B at 2.27–2.31 Å, 5 Be at 2.63–2.76 Å, 6 Li at 2.89–3.00 Å
   Be: 4 B at 1.87–1.96 Å, 2 Be at 2.16 Å, 5 Li at 2.63–2.76 Å
   B: 2 B at 1.74 Å, 4 Be at 1.87–1.96 Å, 3 Li at 2.27–2.31 Å

* * *

Relaxed crystal structure (±0.05 eV/atom)

### BeCo2B
Space group Fm-3m (No. 225), 16 atoms in the conventional cell
Cell: a = 5.037 Å
Be ×4; neighbours 8 Co at 2.18 Å
Co ×8; neighbours 4 B at 2.18 Å, 4 Be at 2.18 Å, 6 Co at 2.52 Å
B ×4; neighbours 8 Co at 2.18 Å
Volume 31.9 Å³ per formula unit, formation energy -0.281 eV/atom